## Crystal structures (calculated, ±0.07 eV/atom)

Ta2CN
Space group I4_1/amd (No. 141), 16 atoms in the conventional cell, origin choice 2
Cell: a = 4.414 Å, c = 8.883 Å
Ta ×8 at 0.5000 0.7500 0.1328
C ×4 at 0.5000 0.7500 0.3750
N ×4 at 0.0000 0.2500 0.3750
Volume 43.3 Å³ per formula unit, formation energy -0.865 eV/atom
Same arrangement of atoms: LiTiO2, AgBiSe2, NaLaS2, LiFeO2

TaVCN
Space group R3m (No. 160), 12 atoms in the conventional cell
Cell: a = 3.054 Å, c = 14.828 Å
Ta ×3 at 0.0000 0.0000 0.2538
V ×3 at 0.6667 0.3333 0.0754
C ×3 at 0.0000 0.0000 0.0042
N ×3 at 0.3333 0.6667 0.1668
Volume 39.9 Å³ per formula unit, formation energy -0.836 eV/atom

Th2CN
Space group R-3m (No. 166), 12 atoms in the conventional cell
Cell: a = 3.713 Å, c = 18.099 Å
Th ×6 at 0.0000 0.0000 0.2497
C ×3 at 0.6667 0.3333 0.3333
N ×3 at 0.3333 0.6667 0.1667
Volume 72.0 Å³ per formula unit, formation energy -1.109 eV/atom
Same arrangement of atoms: NaSbTe2, YbPrSe2, SrEuSe2, LiZnO2

Ti2CN
Space group R-3m (No. 166), 12 atoms in the conventional cell
Cell: a = 3.015 Å, c = 14.815 Å
Ti ×6 at 0.6667 0.3333 0.5840
C ×3 at 0.3333 0.6667 0.6667
N ×3 at 0.0000 0.0000 0.5000
Volume 38.9 Å³ per formula unit, formation energy -1.389 eV/atom
Same arrangement of atoms: YbErSe2, LaEuS2, Nb2CN, MnSnTe2

Ti4C3N
Space group R-3m (No. 166), 24 atoms in the conventional cell
Cell: a = 3.035 Å, c = 29.745 Å
Ti ×6 at 0.0000 0.0000 0.1253
Ti ×6 at 0.3333 0.6667 0.2911
C ×6 at 0.6667 0.3333 0.0822
C ×3 at 0.3333 0.6667 0.1667
N ×3 at 0.6667 0.3333 0.3333
Volume 79.1 Å³ per formula unit, formation energy -1.157 eV/atom
Same arrangement of atoms: Zr4C3N, V4C3H, Hf4C3N

TiC6N9
Space group Cmcm (No. 63), 64 atoms in the conventional cell
Cell: a = 7.092 Å, b = 10.838 Å, c = 11.038 Å
Ti ×4 at 0.0000 0.3054 0.2500
C ×8 at 0.8419 0.5982 0.2500
C ×16 at 0.3446 0.6379 0.9322
N ×4 at 0.0000 0.5353 0.2500
N ×8 at 0.6971 0.6489 0.2500
N ×8 at 0.0000 0.1374 0.9938
N ×16 at 0.1997 0.6402 0.8824
Volume 212.1 Å³ per formula unit, formation energy 0.262 eV/atom

---

## Crystal structure (±0.05 eV/atom)

Ti4CN3
Space group R-3m (No. 166), 24 atoms in the conventional cell
Cell: a = 3.001 Å, c = 29.445 Å
Ti ×6 at 0.3333 0.6667 0.2924
Ti ×6 at 0.6667 0.3333 0.2083
C ×3 at 0.3333 0.6667 0.1667
N ×6 at 0.6667 0.3333 0.0823
N ×3 at 0.0000 0.0000 0.0000
Volume 76.6 Å³ per formula unit, formation energy -1.591 eV/atom
Same arrangement of atoms: NaFe3O4, Cu4IBr3